Relaxed crystal structures (calculated, machine-learned potential, ±1.2 kcal/mol per atom)

### LiMnHP3O10
Space group Cc (No. 9), 64 atoms in the conventional cell
Cell: a = 12.218 Å, b = 8.112 Å, c = 9.677 Å, β = 115.34 °
Li ×4 at 0.4925 0.8289 0.7351; neighbours 2 O at 1.88–2.08 Å
Mn ×4 at 0.7523 0.7552 0.5021; neighbours 6 O at 1.89–2.16 Å
P ×4 at 0.2051 0.0689 0.8012; neighbours 4 O at 1.47–1.60 Å
P ×4 at 0.5008 0.3643 0.7559; neighbours 4 O at 1.49–1.59 Å
P ×4 at 0.8004 0.0784 0.7029; neighbours 4 O at 1.48–1.63 Å
H ×4 at 0.7262 0.7551 0.9673; neighbours 1 O at 1.00 Å
O ×4 at 0.0779 0.9827 0.7013; neighbours 2 P at 1.59 Å
O ×4 at 0.2804 0.9553 0.9294; neighbours 1 P at 1.50 Å, 1 Mn at 1.93 Å
O ×4 at 0.2592 0.1223 0.6993; neighbours 1 P at 1.47 Å, 1 Mn at 2.16 Å
O ×4 at 0.3434 0.7192 0.6357; neighbours 1 P at 1.51 Å, 1 Li at 1.88 Å
O ×4 at 0.4242 0.2696 0.6153; neighbours 1 P at 1.49 Å, 1 Mn at 1.91 Å
O ×4 at 0.5799 0.2683 0.8941; neighbours 1 P at 1.49 Å, 1 Mn at 1.92 Å
O ×4 at 0.6596 0.7201 0.8671; neighbours 1 H at 1.00 Å, 1 P at 1.59 Å, 1 Li at 2.08 Å
O ×4 at 0.7431 0.1251 0.8048; neighbours 1 P at 1.48 Å, 1 Mn at 2.10 Å
O ×4 at 0.7232 0.9564 0.5796; neighbours 1 P at 1.53 Å, 1 Mn at 1.89 Å
O ×4 at 0.9237 0.9783 0.8102; neighbours 2 P at 1.56–1.63 Å
Volume 216.7 Å³ per formula unit, formation energy -835 kcal/mol

### Li3MnHP2O8
Space group P1 (No. 1), 15 atoms in the conventional cell
Cell: a = 5.024 Å, b = 5.026 Å, c = 6.155 Å, α = 89.34 °, β = 89.88 °, γ = 66.68 °
Li ×1 at 0.9872 0.9878 0.4934; neighbours 6 O at 2.07–2.32 Å
Li ×1 at 0.3898 0.2252 0.2408; neighbours 4 O at 1.93–2.34 Å
Li ×1 at 0.6203 0.7674 0.7535; neighbours 4 O at 1.93–2.35 Å
Mn ×1 at 0.9981 0.0013 0.0028; neighbours 6 O at 2.12–2.21 Å
P ×1 at 0.3613 0.3677 0.7553; neighbours 4 O at 1.51–1.60 Å
P ×1 at 0.6373 0.6434 0.2515; neighbours 4 O at 1.53–1.55 Å
H ×1 at 0.0321 0.4692 0.5065; neighbours 1 O at 1.04 Å
O ×1 at 0.2438 0.2583 0.9474; neighbours 1 P at 1.51 Å, 1 Li at 1.93 Å, 1 Mn at 2.14 Å
O ×1 at 0.7453 0.7533 0.0517; neighbours 1 P at 1.53 Å, 1 Li at 1.93 Å, 1 Mn at 2.12 Å
O ×1 at 0.2248 0.2955 0.5412; neighbours 1 H at 1.04 Å, 1 P at 1.60 Å, 2 Li at 2.00–2.32 Å
O ×1 at 0.7695 0.7180 0.4572; neighbours 1 P at 1.55 Å, 2 Li at 1.95–2.07 Å
O ×1 at 0.6879 0.2041 0.7359; neighbours 1 P at 1.52 Å, 2 Li at 2.10–2.35 Å, 1 Mn at 2.21 Å
O ×1 at 0.3056 0.8001 0.2627; neighbours 1 P at 1.54 Å, 2 Li at 2.07–2.34 Å, 1 Mn at 2.17 Å
O ×1 at 0.7306 0.3119 0.2438; neighbours 1 P at 1.54 Å, 2 Li at 1.93–2.23 Å, 1 Mn at 2.20 Å
O ×1 at 0.2665 0.6967 0.7564; neighbours 1 P at 1.53 Å, 2 Li at 1.95–2.25 Å, 1 Mn at 2.21 Å
Volume 142.7 Å³ per formula unit, formation energy -848 kcal/mol

### LiMnHP3O10
Space group P1 (No. 1), 32 atoms in the conventional cell
Cell: a = 7.117 Å, b = 7.460 Å, c = 9.335 Å, α = 73.29 °, β = 70.61 °, γ = 66.63 °
Li ×1 at 0.3937 0.4061 0.6001; neighbours 3 O at 1.82–1.94 Å
Li ×1 at 0.8621 0.8376 0.2470; neighbours 3 O at 1.93–2.06 Å
Mn ×1 at 0.1381 0.8151 0.5034; neighbours 6 O at 1.85–2.19 Å
Mn ×1 at 0.6894 0.3419 0.9945; neighbours 6 O at 1.89–2.38 Å
P ×1 at 0.7409 0.7463 0.7511; neighbours 4 O at 1.47–1.59 Å
P ×1 at 0.3956 0.0908 0.2718; neighbours 4 O at 1.49–1.58 Å
P ×1 at 0.3555 0.6524 0.8140; neighbours 4 O at 1.49–1.60 Å
P ×1 at 0.9924 0.1760 0.2208; neighbours 4 O at 1.49–1.60 Å
P ×1 at 0.8048 0.1210 0.7083; neighbours 4 O at 1.50–1.62 Å
P ×1 at 0.3100 0.5007 0.2777; neighbours 4 O at 1.49–1.63 Å
H ×1 at 0.1645 0.7159 0.0341; neighbours 1 O at 1.00 Å
H ×1 at 0.8049 0.3097 0.4253; neighbours 1 O at 1.00 Å
O ×1 at 0.9771 0.9808 0.3183; neighbours 1 P at 1.50 Å, 1 Li at 1.93 Å, 1 Mn at 2.19 Å
O ×1 at 0.4570 0.4533 0.9050; neighbours 1 P at 1.51 Å, 1 Mn at 1.89 Å
O ×1 at 0.5231 0.4798 0.1647; neighbours 1 P at 1.51 Å, 1 Mn at 1.93 Å
O ×1 at 0.0243 0.0228 0.6115; neighbours 1 P at 1.53 Å, 1 Mn at 1.85 Å
O ×1 at 0.2944 0.5727 0.4201; neighbours 1 P at 1.53 Å, 1 Mn at 1.94 Å, 1 Li at 1.94 Å
O ×1 at 0.8312 0.1896 0.8343; neighbours 1 P at 1.50 Å, 1 Mn at 1.90 Å
O ×1 at 0.9351 0.2290 0.0706; neighbours 1 P at 1.49 Å, 1 Mn at 1.89 Å
O ×1 at 0.2790 0.6321 0.6909; neighbours 1 P at 1.49 Å, 1 Li at 1.87 Å, 1 Mn at 2.15 Å
O ×1 at 0.8927 0.7340 0.5938; neighbours 1 P at 1.51 Å, 1 Mn at 1.92 Å
O ×1 at 0.6131 0.0635 0.1715; neighbours 1 P at 1.49 Å, 1 Li at 2.06 Å, 1 Mn at 2.38 Å
O ×1 at 0.7961 0.5823 0.8792; neighbours 1 P at 1.47 Å, 1 Mn at 2.09 Å
O ×1 at 0.3719 0.9130 0.3920; neighbours 1 P at 1.50 Å, 1 Mn at 1.94 Å
O ×1 at 0.5209 0.7685 0.7278; neighbours 2 P at 1.59 Å
O ×1 at 0.2373 0.1571 0.1662; neighbours 2 P at 1.58–1.60 Å
O ×1 at 0.6977 0.9504 0.7950; neighbours 2 P at 1.58–1.62 Å
O ×1 at 0.3124 0.2749 0.3555; neighbours 2 P at 1.58–1.63 Å
O ×1 at 0.6677 0.2702 0.6059; neighbours 1 P at 1.50 Å, 1 Li at 1.82 Å
O ×1 at 0.1240 0.6145 0.2096; neighbours 1 P at 1.49 Å, 1 Li at 1.95 Å
O ×1 at 0.1799 0.7871 0.9243; neighbours 1 H at 1.00 Å, 1 P at 1.54 Å
O ×1 at 0.8791 0.3450 0.3157; neighbours 1 H at 1.00 Å, 1 P at 1.54 Å
Volume 211.1 Å³ per formula unit, formation energy -847 kcal/mol

### LiMn2H5P2O11
Space group P2_1/c (No. 14), 84 atoms in the conventional cell
Cell: a = 8.886 Å, b = 9.569 Å, c = 11.608 Å, β = 124.60 °
Li ×4 at 0.4833 0.7630 0.6040; neighbours 4 O at 2.05–2.13 Å
Mn ×4 at 0.7031 0.7229 0.4149; neighbours 6 O at 1.89–2.21 Å
Mn ×4 at 0.0417 0.9186 0.4047; neighbours 6 O at 1.87–2.57 Å
P ×4 at 0.6471 0.0286 0.2768; neighbours 4 O at 1.52–1.56 Å
P ×4 at 0.1777 0.1541 0.2950; neighbours 4 O at 1.50–1.55 Å
H ×4 at 0.8363 0.4597 0.4787; neighbours 1 O at 0.98 Å
H ×4 at 0.6843 0.3437 0.2905; neighbours 1 O at 0.97 Å
H ×4 at 0.9661 0.2216 0.4320; neighbours 1 O at 1.00 Å
H ×4 at 0.1795 0.4949 0.3961; neighbours 1 O at 0.97 Å
H ×4 at 0.1435 0.8996 0.1947; neighbours 1 O at 0.97 Å
O ×4 at 0.7134 0.0986 0.4200; neighbours 1 P at 1.56 Å, 1 Mn at 1.97 Å, 1 Li at 2.08 Å
O ×4 at 0.1598 0.4615 0.4654; neighbours 2 H at 0.97 Å, 1 Mn at 2.15 Å
O ×4 at 0.8164 0.3473 0.3553; neighbours 2 H at 0.97 Å
O ×4 at 0.3198 0.2207 0.4393; neighbours 1 P at 1.55 Å, 1 Mn at 1.89 Å, 1 Li at 2.08 Å
O ×4 at 0.0684 0.1627 0.5064; neighbours 1 H at 1.00 Å, 3 Mn at 1.94–2.57 Å
O ×4 at 0.7119 0.6432 0.2698; neighbours 1 P at 1.54 Å, 1 Mn at 1.89 Å, 1 Li at 2.05 Å
O ×4 at 0.4729 0.6329 0.3395; neighbours 1 P at 1.52 Å, 1 Mn at 1.91 Å
O ×4 at 0.5507 0.8900 0.2596; neighbours 1 P at 1.53 Å, 1 Li at 2.13 Å, 1 Mn at 2.21 Å
O ×4 at 0.1435 0.0027 0.3180; neighbours 1 P at 1.53 Å, 1 Mn at 1.87 Å
O ×4 at 0.9963 0.7367 0.2926; neighbours 1 P at 1.50 Å, 1 Mn at 2.07 Å
O ×4 at 0.1882 0.5005 0.2315; neighbours 1 P at 1.54 Å, 1 Mn at 1.90 Å
Volume 203.1 Å³ per formula unit, formation energy -933 kcal/mol

### LiMnH2PO5
Space group P1 (No. 1), 20 atoms in the conventional cell
Cell: a = 4.826 Å, b = 5.761 Å, c = 8.741 Å, α = 71.03 °, β = 88.56 °, γ = 85.67 °
Li ×1 at 0.0837 0.7592 0.4031; neighbours 3 O at 1.83–1.93 Å
Li ×1 at 0.5838 0.6614 0.5964; neighbours 3 O at 1.83–1.93 Å
Mn ×1 at 0.0122 0.0290 0.9761; neighbours 6 O at 2.08–2.30 Å
Mn ×1 at 0.5120 0.5051 0.0240; neighbours 6 O at 2.08–2.30 Å
P ×1 at 0.5897 0.9009 0.2135; neighbours 4 O at 1.51–1.56 Å
P ×1 at 0.0899 0.6117 0.7865; neighbours 4 O at 1.51–1.56 Å
H ×1 at 0.5186 0.2066 0.8045; neighbours 1 O at 0.98 Å
H ×1 at 0.1484 0.2467 0.2345; neighbours 1 O at 0.97 Å
H ×1 at 0.0176 0.5137 0.1950; neighbours 1 O at 0.98 Å
H ×1 at 0.6489 0.9772 0.7664; neighbours 1 O at 0.97 Å
O ×1 at 0.2715 0.9210 0.2040; neighbours 1 P at 1.53 Å, 1 Li at 1.93 Å, 1 Mn at 2.26 Å
O ×1 at 0.7717 0.6223 0.7961; neighbours 1 P at 1.53 Å, 1 Li at 1.93 Å, 1 Mn at 2.26 Å
O ×1 at 0.6933 0.7991 0.3862; neighbours 1 P at 1.51 Å, 2 Li at 1.83–1.88 Å
O ×1 at 0.1936 0.6809 0.6137; neighbours 1 P at 1.51 Å, 2 Li at 1.83–1.88 Å
O ×1 at 0.6930 0.1330 0.7765; neighbours 2 H at 0.97 Å, 1 Mn at 2.26 Å
O ×1 at 0.1921 0.4129 0.2236; neighbours 2 H at 0.97 Å, 1 Mn at 2.26 Å
O ×1 at 0.7056 0.1546 0.1257; neighbours 1 P at 1.55 Å, 2 Mn at 2.08–2.19 Å
O ×1 at 0.2200 0.3507 0.8833; neighbours 1 P at 1.56 Å, 2 Mn at 2.09–2.30 Å
O ×1 at 0.2057 0.7785 0.8745; neighbours 1 P at 1.55 Å, 2 Mn at 2.08–2.19 Å
O ×1 at 0.7198 0.7357 0.1164; neighbours 1 P at 1.56 Å, 2 Mn at 2.09–2.30 Å
Volume 114.6 Å³ per formula unit, formation energy -488 kcal/mol

### Li2Mn2H12P2O15
Space group C2/c (No. 15), 132 atoms in the conventional cell
Cell: a = 23.373 Å, b = 4.559 Å, c = 11.637 Å, β = 92.96 °
Li ×8 at 0.0988 0.0902 0.0933; neighbours 4 O at 1.89–2.06 Å
Mn ×8 at 0.2404 0.1685 0.1247; neighbours 6 O at 1.86–2.27 Å
P ×8 at 0.1639 0.6247 0.2257; neighbours 4 O at 1.50–1.57 Å
H ×8 at 0.0134 0.3950 0.1438; neighbours 1 O at 0.98 Å
H ×8 at 0.0338 0.7626 0.2432; neighbours 1 O at 0.97 Å
H ×8 at 0.1035 0.9761 0.3721; neighbours 1 O at 0.97 Å
H ×8 at 0.1216 0.2696 0.4252; neighbours 1 O at 0.97 Å
H ×8 at 0.2864 0.6444 0.0811; neighbours 1 O at 0.97 Å
H ×8 at 0.4858 0.6639 0.0651; neighbours 1 O at 0.97 Å
O ×8 at 0.0229 0.2345 0.0927; neighbours 2 H at 0.97 Å, 1 Li at 1.89 Å
O ×8 at 0.0984 0.0978 0.4394; neighbours 2 H at 0.97 Å, 1 Li at 1.99 Å
O ×8 at 0.1088 0.7933 0.2154; neighbours 1 P at 1.50 Å, 1 Li at 1.97 Å
O ×8 at 0.1793 0.5051 0.3480; neighbours 1 P at 1.55 Å, 1 Mn at 2.03 Å
O ×8 at 0.1657 0.3693 0.1384; neighbours 1 P at 1.55 Å, 1 Mn at 1.99 Å, 1 Li at 2.06 Å
O ×8 at 0.2163 0.8316 0.2078; neighbours 1 P at 1.57 Å, 2 Mn at 1.92–2.27 Å
O ×8 at 0.2292 0.9743 0.4588; neighbours 1 H at 0.97 Å, 2 Mn at 1.86–2.04 Å
O ×4 at 0.0000 0.6430 0.2500; neighbours 2 H at 0.97 Å
Volume 309.6 Å³ per formula unit, formation energy -1288 kcal/mol

### LiMnHPO5
Space group P-1 (No. 2), 18 atoms in the conventional cell
Cell: a = 5.090 Å, b = 5.419 Å, c = 7.110 Å, α = 106.26 °, β = 108.34 °, γ = 101.06 °
Li ×2 at 0.7502 0.3847 0.8220; neighbours 5 O at 1.96–2.15 Å
Mn ×1 at 0.0000 0.0000 0.5000; neighbours 6 O at 1.91–2.19 Å
Mn ×1 at 0.0000 0.0000 0.0000; neighbours 6 O at 1.88–2.17 Å
P ×2 at 0.6722 0.3750 0.2343; neighbours 4 O at 1.52–1.55 Å
H ×2 at 0.3580 0.0813 0.3476; neighbours 1 O at 0.99 Å
O ×2 at 0.8453 0.0377 0.7230; neighbours 1 H at 0.99 Å, 2 Mn at 1.96 Å, 1 Li at 2.02 Å
O ×2 at 0.7188 0.2334 0.3928; neighbours 1 P at 1.52 Å, 1 Mn at 2.19 Å
O ×2 at 0.3147 0.3274 0.6627; neighbours 1 P at 1.55 Å, 1 Mn at 1.91 Å, 1 Li at 2.06 Å
O ×2 at 0.3562 0.2507 0.0653; neighbours 1 P at 1.55 Å, 1 Mn at 1.88 Å, 1 Li at 2.15 Å
O ×2 at 0.8792 0.3581 0.1191; neighbours 1 P at 1.53 Å, 2 Li at 1.96–2.06 Å, 1 Mn at 2.17 Å
Volume 85.0 Å³ per formula unit, formation energy -467 kcal/mol

### Li2Mn2H3P4O16
Space group P1 (No. 1), 27 atoms in the conventional cell
Cell: a = 4.818 Å, b = 7.329 Å, c = 7.830 Å, α = 88.55 °, β = 88.09 °, γ = 75.79 °
Li ×1 at 0.3778 0.1542 0.8760; neighbours 5 O at 1.86–2.27 Å
Li ×1 at 0.5836 0.8425 0.1180; neighbours 5 O at 1.85–2.14 Å
Mn ×1 at 0.4885 0.9975 0.5011; neighbours 6 O at 1.87–2.20 Å
Mn ×1 at 0.9890 0.5017 0.9972; neighbours 6 O at 1.85–1.91 Å
P ×1 at 0.1001 0.7410 0.3305; neighbours 4 O at 1.50–1.57 Å
P ×1 at 0.3698 0.7559 0.8381; neighbours 4 O at 1.51–1.56 Å
P ×1 at 0.6060 0.2514 0.1646; neighbours 4 O at 1.50–1.59 Å
P ×1 at 0.8762 0.2555 0.6691; neighbours 4 O at 1.50–1.57 Å
H ×1 at 0.3917 0.5277 0.4865; neighbours 1 O at 0.98 Å
H ×1 at 0.8974 0.5003 0.5236; neighbours 1 O at 0.98 Å
H ×1 at 0.9378 0.0279 0.0172; neighbours 1 O at 1.00 Å
O ×1 at 0.9849 0.3103 0.8403; neighbours 1 P at 1.55 Å, 1 Mn at 1.89 Å, 1 Li at 1.98 Å
O ×1 at 0.1270 0.1424 0.5679; neighbours 1 P at 1.50 Å, 1 Mn at 1.87 Å
O ×1 at 0.1584 0.6282 0.8284; neighbours 1 P at 1.55 Å, 1 Mn at 1.87 Å
O ×1 at 0.2086 0.5486 0.4290; neighbours 1 H at 0.98 Å, 1 P at 1.57 Å
O ×1 at 0.3532 0.3459 0.0531; neighbours 1 P at 1.53 Å, 1 Mn at 1.90 Å, 1 Li at 1.98 Å
O ×1 at 0.2517 0.9344 0.9378; neighbours 1 P at 1.52 Å, 2 Li at 1.90–2.14 Å
O ×1 at 0.3366 0.8402 0.3040; neighbours 1 P at 1.50 Å, 1 Li at 1.85 Å, 1 Mn at 2.20 Å
O ×1 at 0.5179 0.1944 0.3389; neighbours 1 P at 1.50 Å, 1 Mn at 1.93 Å
O ×1 at 0.4578 0.7976 0.6567; neighbours 1 P at 1.51 Å, 1 Mn at 1.91 Å
O ×1 at 0.6423 0.1549 0.6980; neighbours 1 P at 1.50 Å, 1 Li at 1.86 Å, 1 Mn at 2.20 Å
O ×1 at 0.7356 0.0629 0.0640; neighbours 1 H at 1.00 Å, 1 P at 1.59 Å, 2 Li at 1.96–2.27 Å
O ×1 at 0.6290 0.6471 0.9441; neighbours 1 P at 1.56 Å, 1 Mn at 1.85 Å, 1 Li at 1.97 Å
O ×1 at 0.7455 0.4427 0.5678; neighbours 1 H at 0.98 Å, 1 P at 1.57 Å
O ×1 at 0.8236 0.3698 0.1713; neighbours 1 P at 1.52 Å, 1 Mn at 1.91 Å
O ×1 at 0.8516 0.8550 0.4332; neighbours 1 P at 1.50 Å, 1 Mn at 1.87 Å
O ×1 at 0.9887 0.6886 0.1601; neighbours 1 P at 1.55 Å, 1 Mn at 1.89 Å, 1 Li at 2.03 Å
Volume 267.8 Å³ per formula unit, formation energy -1353 kcal/mol


Relaxed crystal structure (±5 kJ/mol per atom)

### LiMn3H2P3O12
Space group C2/c (No. 15), 84 atoms in the conventional cell
Cell: a = 11.833 Å, b = 12.529 Å, c = 6.574 Å, β = 115.04 °
Li ×4; neighbours 6 O at 2.12–2.39 Å
Mn ×8; neighbours 6 O at 2.13–2.23 Å
Mn ×4; neighbours 6 O at 2.16–2.25 Å
P ×8; neighbours 4 O at 1.51–1.59 Å
P ×4; neighbours 4 O at 1.54 Å
H ×8; neighbours 1 O at 1.05 Å
O ×8; neighbours 1 P at 1.53 Å, 2 Li at 2.12–2.32 Å, 1 Mn at 2.19 Å
O ×8; neighbours 1 P at 1.51 Å, 2 Mn at 2.13–2.23 Å
O ×8; neighbours 1 P at 1.53 Å, 2 Mn at 2.15–2.18 Å, 1 Li at 2.39 Å
O ×8; neighbours 1 H at 1.05 Å, 1 P at 1.59 Å, 1 Mn at 2.25 Å
O ×8; neighbours 1 P at 1.54 Å, 1 Mn at 2.13 Å
O ×8; neighbours 1 P at 1.54 Å, 2 Mn at 2.16 Å
Volume 220.8 Å³ per formula unit, formation energy -4736 kJ/mol